## Crystal structures (calculated, machine-learned potential, ±0.7 kcal/mol per atom)

### NaLaGaPS2O12
Space group P1 (No. 1), 108 atoms in the conventional cell
Cell: a = 8.246 Å, b = 8.292 Å, c = 23.526 Å, α = 89.27 °, β = 89.14 °, γ = 61.16 °
Na: neighbours 5 to 7 O at 2.23–3.04 Å
La: neighbours 7 to 8 O at 2.26–3.29 Å
Ga: neighbours 6 O at 1.82–2.18 Å
P: neighbours 4 O at 1.51–1.58 Å
S: neighbours 4 O at 1.44–1.50 Å
O: neighbours 0 to 1 P at 1.51–1.58 Å, 0 to 1 Ga at 1.82–2.18 Å, 0 to 2 La at 2.26–3.29 Å, 0 to 1 S at 1.44–1.50 Å, 0 to 2 Na at 2.23–3.04 Å
Volume 234.8 Å³ per formula unit, formation energy −966 kcal/mol

### Na7La2Ga2SiP5O24
Space group P1 (No. 1), 123 atoms in the conventional cell
Cell: a = 8.839 Å, b = 8.854 Å, c = 22.396 Å, α = 90.42 °, β = 90.43 °, γ = 117.36 °
Na: neighbours 5 to 10 O at 2.16–3.05 Å
La: neighbours 7 to 8 O at 2.28–3.41 Å
Ga: neighbours 5 to 6 O at 1.83–2.22 Å
Si: neighbours 4 O at 1.61–1.65 Å
P: neighbours 4 O at 1.51–1.56 Å
O: neighbours 0 to 1 P at 1.51–1.56 Å, 0 to 1 Ga at 1.83–2.22 Å, 0 to 3 Na at 2.16–3.05 Å, 0 to 2 La at 2.28–3.41 Å, 0 to 1 Si at 1.61–1.65 Å
Volume 518.8 Å³ per formula unit, formation energy −2585 kcal/mol

### Na2La4Ga4SiS11O48
Space group P1 (No. 1), 210 atoms in the conventional cell
Cell: a = 8.365 Å, b = 14.253 Å, c = 23.290 Å, α = 90.57 °, β = 90.43 °, γ = 90.25 °
Na: neighbours 4 to 7 O at 2.12–3.03 Å
La: neighbours 7 to 9 O at 2.18–3.33 Å, 0 to 1 Si at 2.95 Å
Ga: neighbours 6 O at 1.77–2.07 Å
Si: neighbours 4 O at 1.60–1.66 Å, 0 to 1 La at 2.95 Å
S: neighbours 4 O at 1.44–1.52 Å
O: neighbours 0 to 1 S at 1.44–1.52 Å, 0 to 1 Ga at 1.77–2.07 Å, 0 to 3 La at 2.18–3.33 Å, 0 to 1 Na at 2.12–3.03 Å, 0 to 1 Si at 1.60–1.66 Å
Volume 925.5 Å³ per formula unit, formation energy −3460 kcal/mol